# Relaxed crystal structures (calculated, from a machine-learned potential, ±1.2 kcal/mol per atom)

Sr2ZnHg
Space group Fm-3m (No. 225), 16 atoms in the conventional cell
Cell: a = 7.819 Å
Sr ×8; neighbours 4 Zn at 3.39 Å, 4 Hg at 3.39 Å, 6 Sr at 3.91 Å
Zn ×4; neighbours 8 Sr at 3.39 Å
Hg ×4; neighbours 8 Sr at 3.39 Å
Volume 119.5 Å³ per formula unit, formation energy -33 kcal/mol
Same arrangement of atoms: BeLu2Os, Tm2CuAu, La2AgPb, Ba2CdHg

Os3C8SO8
Space group P2_1/c (No. 14), 160 atoms in the conventional cell
Cell: a = 8.098 Å, b = 16.105 Å, c = 19.404 Å, β = 93.06 °
Os ×4; neighbours 3 C at 1.91 Å, 1 S at 2.38 Å
Os ×4; neighbours 3 C at 1.90–1.92 Å, 1 S at 2.38 Å
Os ×4; neighbours 3 C at 1.90–1.93 Å, 1 S at 2.40 Å
Os ×4; neighbours 2 C at 1.86–1.91 Å, 1 S at 2.33 Å, 1 Os at 2.69 Å
Os ×4; neighbours 3 C at 1.91 Å, 1 S at 2.41 Å
Os ×4; neighbours 2 C at 1.86–1.90 Å, 1 S at 2.35 Å, 1 Os at 2.69 Å
C ×4; neighbours 1 O at 1.14 Å, 1 Os at 1.90 Å
C ×4; neighbours 1 O at 1.14 Å, 1 Os at 1.91 Å
C ×4; neighbours 1 O at 1.14 Å, 1 Os at 1.92 Å
C ×4; neighbours 1 O at 1.14 Å, 1 Os at 1.90 Å
C ×4; neighbours 1 O at 1.15 Å, 1 Os at 1.90 Å
C ×4; neighbours 1 O at 1.15 Å, 1 Os at 1.91 Å
C ×4; neighbours 1 O at 1.14 Å, 1 Os at 1.91 Å
C ×4; neighbours 1 O at 1.14 Å, 1 Os at 1.92 Å
C ×4; neighbours 1 O at 1.14 Å, 1 Os at 1.91 Å
C ×4; neighbours 1 O at 1.14 Å, 1 Os at 1.90 Å
C ×4; neighbours 1 O at 1.14 Å, 1 Os at 1.93 Å
C ×4; neighbours 1 O at 1.15 Å, 1 Os at 1.91 Å
C ×4; neighbours 1 O at 1.14 Å, 1 Os at 1.92 Å
C ×4; neighbours 1 O at 1.16 Å, 1 Os at 1.86 Å
C ×4; neighbours 1 O at 1.15 Å, 1 Os at 1.86 Å
C ×4; neighbours 1 O at 1.14 Å, 1 Os at 1.92 Å
S ×4; neighbours 3 Os at 2.35–2.40 Å
S ×4; neighbours 3 Os at 2.33–2.41 Å
O ×4; neighbours 1 C at 1.14 Å
O ×4; neighbours 1 C at 1.14 Å
O ×4; neighbours 1 C at 1.15 Å
O ×4; neighbours 1 C at 1.14 Å
O ×4; neighbours 1 C at 1.14 Å
O ×4; neighbours 1 C at 1.15 Å
O ×4; neighbours 1 C at 1.14 Å
O ×4; neighbours 1 C at 1.14 Å
O ×4; neighbours 1 C at 1.14 Å
O ×4; neighbours 1 C at 1.14 Å
O ×4; neighbours 1 C at 1.15 Å
O ×4; neighbours 1 C at 1.16 Å
O ×4; neighbours 1 C at 1.14 Å
O ×4; neighbours 1 C at 1.14 Å
O ×4; neighbours 1 C at 1.15 Å
O ×4; neighbours 1 C at 1.14 Å
Volume 315.9 Å³ per formula unit, formation energy -298 kcal/mol

VUNO6
Space group P2_1/c (No. 14), 36 atoms in the conventional cell
Cell: a = 6.615 Å, b = 8.385 Å, c = 10.529 Å, β = 106.42 °
U ×4; neighbours 7 O at 1.78–2.34 Å
V ×4; neighbours 5 O at 1.58–1.92 Å
N ×4
O ×4; neighbours 1 V at 1.86 Å, 2 U at 2.26–2.33 Å
O ×4; neighbours 1 V at 1.87 Å, 2 U at 2.30–2.34 Å
O ×4; neighbours 2 V at 1.87–1.92 Å, 1 U at 2.30 Å
O ×4; neighbours 1 U at 1.78 Å
O ×4; neighbours 1 V at 1.58 Å
O ×4; neighbours 1 U at 1.78 Å
Volume 140.0 Å³ per formula unit, formation energy -336 kcal/mol

Rb2PSO8
Space group P-1 (No. 2), 24 atoms in the conventional cell
Cell: a = 7.306 Å, b = 7.466 Å, c = 7.886 Å, α = 88.52 °, β = 88.72 °, γ = 79.29 °
Rb ×2; neighbours 10 O at 2.87–3.18 Å
Rb ×2; neighbours 10 O at 2.91–3.53 Å
P ×2; neighbours 4 O at 1.52 Å
S ×2; neighbours 4 O at 1.44–1.50 Å
O ×2; neighbours 1 P at 1.52 Å, 3 Rb at 2.98–3.09 Å
O ×2; neighbours 1 S at 1.45 Å, 3 Rb at 2.89–3.14 Å
O ×2; neighbours 1 P at 1.52 Å, 2 Rb at 2.91–3.18 Å
O ×2; neighbours 1 S at 1.50 Å, 2 Rb at 2.93–3.07 Å
O ×2; neighbours 1 P at 1.53 Å, 2 Rb at 2.87–3.08 Å
O ×2; neighbours 1 S at 1.44 Å, 3 Rb at 2.97–3.12 Å
O ×2; neighbours 1 P at 1.53 Å, 3 Rb at 2.91–3.53 Å
O ×2; neighbours 1 S at 1.50 Å, 2 Rb at 2.96–3.16 Å
Volume 211.2 Å³ per formula unit, formation energy -449 kcal/mol